## Lowest-energy products of mixtures of solids, 0 K (computed)

12 P2O5 + 40 Dy ⟶ 8 Dy2O3 + 15 DyP + 9 DyPO4   -203.22 ± 0.8 eV
HfBr4 + 4 Mn ⟶ 2 MnBr2 + HfMn2   -1.40 ± 0.18 eV
RuSe2 + PtSe2: no products of lower energy found
H2S + Tm2S3: no products of lower energy found
CoF2 + AlF3: no products of lower energy found
CF4 + Pd: no products of lower energy found
WCl6 + 2 Ce ⟶ W + 2 CeCl3   -15.59 ± 0.18 eV
TlBr3 + AgBr: no products of lower energy found
LuN + NH3: no products of lower energy found
12 Tl2S + 6 Ti ⟶ 19 Tl + Tl4TiS4 + TlTi5S8   -16.51 ± 1.4 eV


Ac2S3 + Nd2S3: no products of lower energy found
3 MoS2 + 4 Dy = 3 Mo + 2 Dy2S3   -15.33 ± 0.4 eV
3 Ag2S + 2 Co = 6 Ag + Co2S3   -1.66 ± 0.4 eV


Cr2S3 + OsS2: no products of lower energy found

CO2 + Tc ⟶ C + TcO2
Formation energies (kJ/mol): CO2 −427; Tc 0; C 0; TcO2 −448.
ΔE = 1×(0) + 1×(−448) − 1×(−427) − 1×(0) = −21 ± 8 kJ/mol

HfTe2 + Sm2Te3: no products of lower energy found

RbF + HoF3: no products of lower energy found

BiCl3 + GaCl3: no products of lower energy found

NH3 + PrN: no products of lower energy found

TmBr3 + BaBr2: no products of lower energy found

SrSe + OsSe2: no products of lower energy found


SnBr4 + 2 Cu ⟶ 2 CuBr + SnBr2   -16 ± 3 kcal/mol
Tb2Te3 + Ho2Te3: no products of lower energy found
PdF2 + Xe: no products of lower energy found
Li2Se + U: no products of lower energy found
ScBr3 + Sn: no products of lower energy found
3 PtS + 2 Y ⟶ 3 Pt + Y2S3   -224 ± 6 kcal/mol


ThSe2 + MoSe2: no products of lower energy found
2 AuBr3 + W ⟶ 2 Au + WBr6   -218 ± 17 kJ/mol
IrS2 + 2 Mn ⟶ Ir + 2 MnS   -304 ± 16 kJ/mol
GdN + Hf3N4: no products of lower energy found
SbF3 + BaF2 ⟶ BaSbF5   -35 ± 5 kJ/mol
Lu2S3 + Np2S5: no products of lower energy found
Sb2O5 + Ga2O3 ⟶ 2 GaSbO4   -124 ± 19 kJ/mol
ErF3 + YbF3: no products of lower energy found
Rb2Se + Y2Se3: no products of lower energy found
8 Ir2S3 + 27 Co ⟶ 16 Ir + 3 Co9S8   -819 ± 130 kJ/mol


IrCl3 + Al → Ir + AlCl3   -108 ± 2 kcal/mol
GaF3 + Ru: no products of lower energy found
3 EuF3 + U → 3 EuF2 + UF3   -71 ± 6 kcal/mol
HgI2 + GaI3: no products of lower energy found
FeBr2 + TiBr4: no products of lower energy found
RbCl + Rh: no products of lower energy found
3 GeSe2 + 4 Pm → 3 Ge + 2 Pm2Se3   -448 ± 11 kcal/mol
Yb2Se3 + Pm2Se3: no products of lower energy found